Crystal structures (calculated, ±6 kJ/mol per atom)

Ho2RuOs
Space group Fm-3m (No. 225), 16 atoms in the conventional cell
Cell: a = 6.719 Å
Ho ×8 at 0.2500 0.7500 0.2500; neighbours 4 Os at 2.91 Å, 4 Ru at 2.91 Å, 18 Ho at 3.36–4.75 Å
Os ×4 at 0.0000 0.0000 0.0000; neighbours 8 Ho at 2.91 Å, 6 Ru at 3.36 Å
Ru ×4 at 0.5000 0.5000 0.5000; neighbours 8 Ho at 2.91 Å, 6 Os at 3.36 Å
Volume 75.8 Å³ per formula unit, formation energy -79 kJ/mol

HoTaOs2
Space group Fm-3m (No. 225), 16 atoms in the conventional cell
Cell: a = 6.496 Å
Ho ×4 at 0.0000 0.0000 0.5000; neighbours 8 Os at 2.81 Å, 6 Ta at 3.25 Å, 12 Ho at 4.59 Å
Ta ×4 at 0.0000 0.0000 0.0000; neighbours 8 Os at 2.81 Å, 6 Ho at 3.25 Å
Os ×8 at 0.7500 0.2500 0.7500; neighbours 4 Ho at 2.81 Å, 4 Ta at 2.81 Å, 6 Os at 3.25 Å
Volume 68.5 Å³ per formula unit, formation energy -97 kJ/mol
Same arrangement of atoms: LiYbPd2, SmDyRh2, LaDyRu2, TbCu2Al

HoThOs2
Space group Fm-3m (No. 225), 16 atoms in the conventional cell
Cell: a = 6.914 Å
Ho ×4 at 0.0000 0.0000 0.5000; neighbours 8 Os at 2.99 Å, 6 Th at 3.46 Å
Th ×4 at 0.0000 0.0000 0.0000; neighbours 8 Os at 2.99 Å, 6 Ho at 3.46 Å, 12 Th at 4.89 Å
Os ×8 at 0.7500 0.7500 0.2500; neighbours 4 Th at 2.99 Å, 4 Ho at 2.99 Å, 6 Os at 3.46 Å
Volume 82.6 Å³ per formula unit, formation energy -54 kJ/mol
Same arrangement of atoms: YbTaRu2, TmTc2Re

Crystal structures (±5 kJ/mol per atom)

Ho3P
Space group I4/mmm (No. 139), 8 atoms in the conventional cell
Cell: a = 4.295 Å, c = 10.171 Å
Ho ×4 at 0.0000 0.5000 0.2500; neighbours 12 Ho at 3.04–4.29 Å, 4 P at 3.33 Å
Ho ×2 at 0.0000 0.0000 0.5000; neighbours 4 P at 3.04 Å, 12 Ho at 3.33–4.29 Å
P ×2 at 0.0000 0.0000 0.0000; neighbours 12 Ho at 3.04–3.33 Å
Volume 93.8 Å³ per formula unit, formation energy -157 kJ/mol
Same arrangement of atoms: Y3Ge

---

HoP5
Space group P2_1/m (No. 11), 12 atoms in the conventional cell
Cell: a = 4.879 Å, b = 9.345 Å, c = 5.311 Å, β = 102.40 °
Ho ×2 at 0.0066 0.7500 0.3492; neighbours 8 P at 2.90–2.99 Å
P ×2 at 0.2749 0.7500 0.8940; neighbours 2 P at 2.20 Å, 2 Ho at 2.91–2.99 Å
P ×4 at 0.6182 0.5922 0.9576; neighbours 3 P at 2.16–2.20 Å, 1 Ho at 2.90 Å
P ×4 at 0.7166 0.5296 0.5953; neighbours 2 P at 2.16–2.21 Å, 2 Ho at 2.93–2.96 Å
Volume 118.3 Å³ per formula unit, formation energy -370 kJ/mol

---

HoP
Space group Fm-3m (No. 225), 8 atoms in the conventional cell
Cell: a = 5.607 Å
Ho ×4 at 0.0000 0.5000 0.0000; neighbours 6 P at 2.80 Å, 12 Ho at 3.96 Å
P ×4 at 0.0000 0.0000 0.0000; neighbours 6 Ho at 2.80 Å
Volume 44.1 Å³ per formula unit, formation energy -349 kJ/mol
Same arrangement of atoms: PrAs, HfC, ThSb, PuBi

---

HoP
Space group Pm-3m (No. 221), 2 atoms in the conventional cell
Cell: a = 3.420 Å
Ho ×1 at 0.5000 0.5000 0.5000; neighbours 8 P at 2.96 Å, 6 Ho at 3.42 Å
P ×1 at 0.0000 0.0000 0.0000; neighbours 8 Ho at 2.96 Å
Volume 40.0 Å³ per formula unit, formation energy -240 kJ/mol
Same arrangement of atoms: CaHg, MgPm, TiAl, TcB

---

HoPdP
Space group Pnma (No. 62), 12 atoms in the conventional cell
Cell: a = 6.816 Å, b = 3.966 Å, c = 7.685 Å
Ho ×4 at 0.5312 0.7500 0.3119; neighbours 5 P at 2.81–2.88 Å, 6 Pd at 2.98–3.23 Å, 6 Ho at 3.53–3.97 Å
P ×4 at 0.7501 0.7500 0.6219; neighbours 4 Pd at 2.53–2.76 Å, 5 Ho at 2.81–2.88 Å
Pd ×4 at 0.6493 0.7500 0.9383; neighbours 4 P at 2.53–2.76 Å, 6 Ho at 2.98–3.23 Å, 2 Pd at 3.00 Å
Volume 51.9 Å³ per formula unit, formation energy -401 kJ/mol

---

Ho3Pd20P6
Space group Fm-3m (No. 225), 116 atoms in the conventional cell
Cell: a = 12.074 Å
Ho ×8 at 0.2500 0.7500 0.7500; neighbours 16 Pd at 2.81–3.29 Å
Ho ×4 at 0.5000 0.5000 0.0000; neighbours 12 Pd at 2.95 Å, 6 P at 3.17 Å
P ×24 at 0.2629 0.5000 0.5000; neighbours 8 Pd at 2.35–2.46 Å, 1 Ho at 3.17 Å
Pd ×32 at 0.3841 0.8841 0.8841; neighbours 3 P at 2.46 Å, 9 Pd at 2.80–2.99 Å, 1 Ho at 2.81 Å
Pd ×48 at 0.0000 0.6730 0.6730; neighbours 2 P at 2.35 Å, 9 Pd at 2.63–2.99 Å, 3 Ho at 2.95–3.29 Å
Volume 440.0 Å³ per formula unit, formation energy -2198 kJ/mol
Same arrangement of atoms: Sc3Ni20B6, Sm3Pd20Si6, Ce3Pd20P6, Nd3Pd20P6

---

Ho2Rh12P7
Space group P-3 (No. 147), 21 atoms in the conventional cell
Cell: a = 9.492 Å, c = 3.802 Å
Ho ×2 at 0.3333 0.6667 0.2493; neighbours 6 P at 2.97 Å, 12 Rh at 3.01–3.39 Å, 2 Ho at 3.80 Å
P ×1 at 0.0000 0.0000 0.0000; neighbours 6 Rh at 2.35 Å
P ×6 at 0.4060 0.2866 0.2533; neighbours 7 Rh at 2.30–2.54 Å, 2 Ho at 2.97 Å
Rh ×6 at 0.4489 0.0672 0.2506; neighbours 4 P at 2.30–2.54 Å, 5 Rh at 2.72–2.82 Å, 3 Ho at 3.01–3.39 Å
Rh ×6 at 0.1501 0.2609 0.2510; neighbours 4 P at 2.32–2.46 Å, 7 Rh at 2.77–2.88 Å, 1 Ho at 3.34 Å
Volume 296.6 Å³ per formula unit, formation energy -1950 kJ/mol
Same arrangement of atoms: Ca2Ir12P7, Er2Rh12P7

---

Ho5Ru19P12
Space group P-62m (No. 189), 36 atoms in the conventional cell
Cell: a = 12.415 Å, c = 3.930 Å
Ho ×3 at 0.0000 0.1844 0.0000; neighbours 8 P at 3.01–3.73 Å, 10 Ru at 3.02–3.32 Å, 4 Ho at 3.93–3.97 Å
Ho ×2 at 0.6667 0.3333 0.5000; neighbours 6 P at 2.95 Å, 12 Ru at 3.10–3.65 Å, 2 Ho at 3.93 Å
P ×3 at 0.0000 0.8161 0.5000; neighbours 5 Ru at 2.28–2.35 Å, 4 Ho at 3.01 Å
P ×6 at 0.6927 0.1710 0.0000; neighbours 7 Ru at 2.27–2.77 Å, 3 Ho at 2.95–3.73 Å
P ×3 at 0.0000 0.3721 0.5000; neighbours 7 Ru at 2.27–2.49 Å, 2 Ho at 3.05 Å
Ru ×3 at 0.0000 0.5552 0.5000; neighbours 5 P at 2.27–2.77 Å, 8 Ru at 2.80–2.86 Å, 2 Ho at 3.65 Å
Ru ×3 at 0.0000 0.7170 0.0000; neighbours 4 P at 2.29–2.32 Å, 6 Ru at 2.79–2.81 Å, 2 Ho at 3.09 Å
Ru ×6 at 0.8068 0.1845 0.5000; neighbours 4 P at 2.35–2.38 Å, 5 Ru at 2.78–2.80 Å, 3 Ho at 3.10 Å
Ru ×6 at 0.8742 0.3654 0.0000; neighbours 4 P at 2.27–2.49 Å, 5 Ru at 2.70–2.86 Å, 3 Ho at 3.10–3.32 Å
Ru ×1 at 0.0000 0.0000 0.5000; neighbours 3 P at 2.28 Å, 6 Ho at 3.02 Å
Volume 524.6 Å³ per formula unit, formation energy -3016 kJ/mol
Same arrangement of atoms: Lu5Co19P12, Ce5Ru19P12, Dy5Ru19P12, La5Ir19P12